ZrAu2In polymorphs (calculated, machine-learned potential, ±3 kJ/mol)

A) Fm-3m, 74.8 Å³ per formula unit, energy above the lowest 0.0 kJ/mol
   Zr: 8 Au at 2.90 Å, 6 In at 3.34 Å
   In: 8 Au at 2.90 Å, 6 Zr at 3.34 Å
   Au: 4 Zr at 2.90 Å, 4 In at 2.90 Å, 6 Au at 3.34 Å

B) P4/mmm, 76.1 Å³ per formula unit, energy above the lowest 41.9 kJ/mol
   Zr: 8 Au at 2.92 Å, 4 Zr at 3.22 Å, 2 In at 3.67 Å
   In: 8 Au at 2.93 Å, 4 In at 3.22 Å, 2 Zr at 3.67 Å
   Au: 4 Zr at 2.92 Å, 4 In at 2.93 Å, 4 Au at 3.22 Å

---

ZrCl2 polymorphs (±0.5 kcal/mol)

1) P-1, 69.9 Å³ per formula unit, relative energy 5.3 kcal/mol; a = 7.853 Å, b = 8.046 Å, c = 8.111 Å, α = 107.8 °, β = 107.9 °, γ = 107.1 °
   Zr: 5 Cl at 2.46–2.90 Å
   Cl: 2 to 3 Zr at 2.46–2.90 Å
2) R3m, 63.1 Å³ per formula unit, relative energy 0.0 kcal/mol; a = 3.365 Å, c = 19.319 Å
   Zr: 6 Cl at 2.59 Å
   Cl: 3 Zr at 2.59 Å

---

ZrCo3B2 polymorphs (±4 kJ/mol)

1) P6/mmm, 62.0 Å³ per formula unit, relative energy 5.4 kJ/mol
   Zr: 6 B at 2.79 Å, 12 Co at 2.86 Å, 2 Zr at 3.06 Å
   Co: 4 B at 2.07 Å, 6 Co at 2.42–3.06 Å, 4 Zr at 2.86 Å
   B: 6 Co at 2.07 Å, 3 Zr at 2.79 Å

2) R-3m, 61.4 Å³ per formula unit, relative energy 0.0 kJ/mol
   Zr: 6 B at 2.63 Å, 12 Co at 2.73–3.01 Å, 2 Zr at 2.99–3.09 Å
   Zr: 12 Co at 2.73–2.85 Å, 2 Zr at 2.99 Å, 6 B at 3.17 Å
   Co: 4 B at 2.04 Å, 5 Co at 2.44–2.76 Å, 4 Zr at 2.73–3.01 Å
   Co: 4 B at 2.21 Å, 6 Co at 2.44–2.76 Å, 4 Zr at 2.84–2.85 Å
   B: 6 Co at 2.04–2.21 Å, 3 Zr at 2.63–3.17 Å